Crystal structures (computed, ±0.05 eV/atom)

LaPt2Ge2
Space group P2_1/c (No. 14), 20 atoms in the conventional cell
Cell: a = 9.776 Å, b = 4.414 Å, c = 8.790 Å, β = 90.81 °
La ×4 at 0.2550 0.7440 0.3726; neighbours 9 Ge at 3.17–3.71 Å, 9 Pt at 3.17–3.59 Å, 4 La at 4.40–4.41 Å
Ge ×4 at 0.4998 0.7573 0.6257; neighbours 4 Pt at 2.50 Å, 4 La at 3.25–3.26 Å
Ge ×4 at 0.1235 0.2019 0.1123; neighbours 5 Pt at 2.47–2.58 Å, 5 La at 3.17–3.71 Å
Pt ×4 at 0.0002 0.6884 0.1387; neighbours 4 Ge at 2.47–2.58 Å, 3 Pt at 2.95 Å, 4 La at 3.17–3.50 Å
Pt ×4 at 0.3782 0.2562 0.6227; neighbours 5 Ge at 2.50 Å, 5 La at 3.29–3.59 Å
Volume 94.8 Å³ per formula unit, formation energy -1.000 eV/atom

SrCoNdSbO6
Space group F-43m (No. 216), 40 atoms in the conventional cell
Cell: a = 7.900 Å
Sr ×4 at 0.7500 0.2500 0.7500; neighbours 12 O at 2.79 Å
Nd ×4 at 0.7500 0.7500 0.7500; neighbours 12 O at 2.79 Å
Co ×4 at 0.0000 0.0000 0.0000; neighbours 6 O at 2.01 Å
Sb ×4 at 0.0000 0.0000 0.5000; neighbours 6 O at 1.94 Å
O ×24 at 0.7548 0.0000 0.5000; neighbours 1 Sb at 1.94 Å, 1 Co at 2.01 Å, 2 Sr at 2.79 Å, 2 Nd at 2.79 Å
Volume 123.2 Å³ per formula unit, formation energy -2.448 eV/atom


Crystal structures (±0.7 kcal/mol per atom)

NbO2F
Space group P1 (No. 1), 24 atoms in the conventional cell
Cell: a = 5.441 Å, b = 5.489 Å, c = 13.250 Å, α = 90.03 °, β = 92.12 °, γ = 118.86 °
Nb ×1 at 0.6592 0.3083 0.5825
Nb ×1 at 0.9741 0.9823 0.7494
Nb ×1 at 0.2848 0.6388 0.9077
Nb ×1 at 0.3240 0.6322 0.4123
Nb ×1 at 0.6826 0.2960 0.0731
Nb ×1 at 0.0096 0.9652 0.2464
O ×1 at 0.8168 0.2098 0.6926
O ×1 at 0.8730 0.1659 0.1502
O ×1 at 0.5396 0.5118 0.4843
O ×1 at 0.7689 0.6835 0.6718
O ×1 at 0.1065 0.3322 0.3378
O ×1 at 0.2478 0.3509 0.8308
O ×1 at 0.8830 0.6689 0.1658
O ×1 at 0.4365 0.9839 0.0052
O ×1 at 0.5627 0.0184 0.5020
O ×1 at 0.1533 0.8600 0.3554
O ×1 at 0.2051 0.8385 0.8101
O ×1 at 0.9431 0.4709 0.9705
F ×1 at 0.4715 0.5136 0.0223
F ×1 at 0.6238 0.8189 0.3100
F ×1 at 0.7208 0.8671 0.8637
F ×1 at 0.0506 0.5342 0.5263
F ×1 at 0.3853 0.1940 0.1886
F ×1 at 0.2774 0.1550 0.6413
Volume 57.7 Å³ per formula unit, formation energy -269 kcal/mol

KCuTb2Mo4O16
Space group C2/c (No. 15), 96 atoms in the conventional cell
Cell: a = 5.220 Å, b = 12.541 Å, c = 19.456 Å, β = 92.97 °
K ×4 at 0.5000 0.4686 0.2500
Tb ×8 at 0.0012 0.1474 0.9681
Cu ×4 at 0.0000 0.3117 0.7500
Mo ×8 at 0.5061 0.2434 0.6473
Mo ×8 at 0.5144 0.0609 0.0917
O ×8 at 0.2746 0.2031 0.7872
O ×8 at 0.7245 0.0478 0.6016
O ×8 at 0.8703 0.1370 0.1717
O ×8 at 0.8403 0.3311 0.9571
O ×8 at 0.7597 0.0184 0.4630
O ×8 at 0.1764 0.2377 0.0674
O ×8 at 0.2491 0.1514 0.6322
O ×8 at 0.3871 0.0884 0.1703
Volume 318.0 Å³ per formula unit, formation energy -1335 kcal/mol